Relaxed crystal structures (calculated, from a machine-learned potential, ±0.05 eV/atom)

Cs2Cr4O13
Space group P2_1/c (No. 14), 76 atoms in the conventional cell
Cell: a = 7.914 Å, b = 20.366 Å, c = 9.798 Å, β = 123.72 °
Cs ×4 at 0.5915 0.2619 0.9906; neighbours 13 O at 3.02–4.05 Å
Cs ×4 at 0.0904 0.4046 0.3964; neighbours 13 O at 3.01–4.05 Å
Cr ×4 at 0.4446 0.9232 0.2110; neighbours 4 O at 1.61–1.85 Å
Cr ×4 at 0.7263 0.0538 0.3490; neighbours 4 O at 1.58–1.78 Å
Cr ×4 at 0.0699 0.1038 0.3081; neighbours 4 O at 1.59–1.77 Å
Cr ×4 at 0.1151 0.2271 0.5423; neighbours 4 O at 1.61–1.84 Å
O ×4 at 0.3657 0.8765 0.2969; neighbours 1 Cr at 1.61 Å, 2 Cs at 3.02–3.06 Å
O ×4 at 0.2571 0.9659 0.0690; neighbours 1 Cr at 1.61 Å, 2 Cs at 3.01–3.21 Å
O ×4 at 0.5481 0.8809 0.1372; neighbours 1 Cr at 1.61 Å, 2 Cs at 3.09–3.12 Å
O ×4 at 0.6384 0.9803 0.3665; neighbours 2 Cr at 1.70–1.85 Å
O ×4 at 0.8075 0.0974 0.5088; neighbours 1 Cr at 1.59 Å, 2 Cs at 3.16–3.29 Å
O ×4 at 0.9307 0.0400 0.3251; neighbours 2 Cr at 1.77 Å, 1 Cs at 3.46 Å
O ×4 at 0.5552 0.0937 0.1947; neighbours 1 Cr at 1.58 Å, 3 Cs at 3.18–4.05 Å
O ×4 at 0.0926 0.2893 0.1921; neighbours 1 Cr at 1.61 Å, 3 Cs at 3.09–3.52 Å
O ×4 at 0.9028 0.2453 0.8883; neighbours 1 Cr at 1.61 Å, 3 Cs at 3.15–3.38 Å
O ×4 at 0.2976 0.2209 0.1005; neighbours 1 Cr at 1.62 Å, 3 Cs at 3.10–3.20 Å
O ×4 at 0.1846 0.3483 0.9806; neighbours 2 Cr at 1.71–1.84 Å, 1 Cs at 3.62 Å
O ×4 at 0.2346 0.4273 0.7827; neighbours 1 Cr at 1.59 Å, 2 Cs at 3.32–4.05 Å
O ×4 at 0.9183 0.3521 0.6535; neighbours 1 Cr at 1.59 Å, 2 Cs at 3.17–3.63 Å
Volume 328.4 Å³ per formula unit, formation energy -1.789 eV/atom

---

Li3NiCPO7
Space group P2_1/c (No. 14), 52 atoms in the conventional cell
Cell: a = 8.435 Å, b = 6.420 Å, c = 9.166 Å, β = 92.47 °
Li ×4 at 0.3914 0.7947 0.6366; neighbours 4 O at 1.86–2.32 Å
Li ×4 at 0.2049 0.5066 0.3996; neighbours 5 O at 1.95–2.29 Å
Li ×4 at 0.1252 0.2252 0.6367; neighbours 5 O at 1.95–2.23 Å
Ni ×4 at 0.2512 0.0216 0.3518; neighbours 6 O at 2.03–2.14 Å
P ×4 at 0.0943 0.7734 0.6122; neighbours 4 O at 1.52–1.55 Å
C ×4 at 0.4420 0.2463 0.6123; neighbours 3 O at 1.27–1.30 Å
O ×4 at 0.4247 0.3082 0.7437; neighbours 1 C at 1.28 Å, 1 Li at 1.86 Å, 1 Ni at 2.11 Å
O ×4 at 0.4167 0.8018 0.4271; neighbours 1 C at 1.30 Å, 1 Li at 1.94 Å, 1 Ni at 2.08 Å
O ×4 at 0.3243 0.2338 0.5212; neighbours 1 C at 1.27 Å, 2 Li at 2.02–2.29 Å, 1 Ni at 2.14 Å
O ×4 at 0.1945 0.9389 0.6907; neighbours 1 P at 1.52 Å, 3 Li at 1.95–1.98 Å
O ×4 at 0.1803 0.5642 0.6420; neighbours 1 P at 1.55 Å, 1 Ni at 2.06 Å, 3 Li at 2.23–2.32 Å
O ×4 at 0.0777 0.2405 0.3418; neighbours 1 P at 1.53 Å, 2 Li at 1.95–2.07 Å, 1 Ni at 2.03 Å
O ×4 at 0.0939 0.8095 0.4455; neighbours 1 P at 1.55 Å, 2 Li at 1.98–2.21 Å, 1 Ni at 2.11 Å
Volume 124.0 Å³ per formula unit, formation energy -2.167 eV/atom

---

La2RuIr
Space group Amm2 (No. 38), 8 atoms in the conventional cell
Cell: a = 4.163 Å, b = 4.243 Å, c = 10.944 Å
La ×2 at 0.0000 0.5000 0.3951; neighbours 4 Ru at 3.08 Å, 3 Ir at 3.12–3.17 Å, 10 La at 3.76–4.24 Å
La ×2 at 0.5000 0.0000 0.6055; neighbours 4 Ir at 3.08 Å, 3 Ru at 3.13–3.16 Å, 10 La at 3.76–4.24 Å
Ir ×2 at 0.0000 0.5000 0.6802; neighbours 2 Ru at 2.58 Å, 7 La at 3.08–3.17 Å
Ru ×2 at 0.5000 0.0000 0.3198; neighbours 2 Ir at 2.58 Å, 7 La at 3.08–3.16 Å
Volume 96.6 Å³ per formula unit, formation energy -0.236 eV/atom

---

CaGa4
Space group I4/mmm (No. 139), 10 atoms in the conventional cell
Cell: a = 4.322 Å, c = 10.690 Å
Ca ×2 at 0.0000 0.0000 0.0000; neighbours 16 Ga at 3.29–3.44 Å, 4 Ca at 4.32 Å
Ga ×4 at 0.5000 0.0000 0.2500; neighbours 4 Ga at 2.60 Å, 4 Ca at 3.44 Å
Ga ×4 at 0.0000 0.0000 0.3857; neighbours 5 Ga at 2.44–2.60 Å, 4 Ca at 3.29 Å
Volume 99.8 Å³ per formula unit, formation energy -0.389 eV/atom
Same arrangement of atoms: LaAl4, EuAl4, SrAl4, EuGa4